# Relaxed crystal structures (computed, ±0.05 eV/atom)

Nd3NSe3
Space group Pnma (No. 62), 28 atoms in the conventional cell
Cell: a = 12.607 Å, b = 4.077 Å, c = 13.194 Å
Nd ×4 at 0.7154 0.2500 0.1356; neighbours 1 N at 2.31 Å, 6 Se at 2.90–3.22 Å
Nd ×4 at 0.5766 0.2500 0.3706; neighbours 1 N at 2.23 Å, 5 Se at 2.93–3.12 Å
Nd ×4 at 0.5374 0.2500 0.8472; neighbours 2 N at 2.39 Å, 6 Se at 2.96–3.92 Å
Se ×4 at 0.7712 0.2500 0.8063; neighbours 6 Nd at 2.93–3.92 Å
Se ×4 at 0.0897 0.2500 0.8933; neighbours 6 Nd at 2.94–3.24 Å
Se ×4 at 0.8661 0.2500 0.4995; neighbours 5 Nd at 2.90–3.11 Å
N ×4 at 0.5465 0.2500 0.2039; neighbours 4 Nd at 2.23–2.39 Å
Volume 169.5 Å³ per formula unit, formation energy -2.097 eV/atom

NdSi3N5
Space group P2_12_12_1 (No. 19), 36 atoms in the conventional cell
Cell: a = 4.752 Å, b = 7.787 Å, c = 11.149 Å
Nd ×4 at 0.5059 0.0598 0.6717; neighbours 9 N at 2.38–3.16 Å
Si ×4 at 0.0134 0.2077 0.9170; neighbours 4 N at 1.69–1.76 Å
Si ×4 at 0.5287 0.4664 0.5408; neighbours 4 N at 1.67–1.77 Å
Si ×4 at 0.0194 0.3386 0.6623; neighbours 4 N at 1.68–1.79 Å
N ×4 at 0.1752 0.2942 0.7966; neighbours 2 Si at 1.69–1.71 Å, 2 Nd at 2.59–2.78 Å
N ×4 at 0.1903 0.5198 0.5950; neighbours 3 Si at 1.76–1.79 Å, 2 Nd at 2.99–3.16 Å
N ×4 at 0.6733 0.3878 0.6692; neighbours 2 Si at 1.69 Å, 2 Nd at 2.38–2.68 Å
N ×4 at 0.0514 0.1574 0.5812; neighbours 2 Si at 1.67 Å, 2 Nd at 2.50–2.88 Å
N ×4 at 0.2880 0.1478 0.0132; neighbours 3 Si at 1.74–1.77 Å, 1 Nd at 2.77 Å
Volume 103.1 Å³ per formula unit, formation energy -1.394 eV/atom

Nd3SnN
Space group Imm2 (No. 44), 10 atoms in the conventional cell
Cell: a = 4.367 Å, b = 4.979 Å, c = 11.769 Å
Nd ×2 at 0.5000 0.0000 0.6177; neighbours 2 N at 2.51 Å, 8 Nd at 3.37–3.98 Å, 4 Sn at 3.39–4.13 Å
Nd ×2 at 0.0000 0.5000 0.5645; neighbours 2 N at 2.38 Å, 8 Nd at 3.37–3.86 Å, 4 Sn at 3.45–4.07 Å
Nd ×2 at 0.5000 0.5000 0.8345; neighbours 1 N at 2.22 Å, 4 Sn at 3.31 Å, 8 Nd at 3.56–3.98 Å
Sn ×2 at 0.0000 0.0000 0.8378; neighbours 12 Nd at 3.31–4.13 Å
N ×2 at 0.5000 0.5000 0.6457; neighbours 5 Nd at 2.22–2.51 Å
Volume 128.0 Å³ per formula unit, formation energy -0.949 eV/atom

NiN
Space group Fm-3m (No. 225), 8 atoms in the conventional cell
Cell: a = 4.038 Å
Ni ×4 at 0.5000 0.5000 0.0000; neighbours 6 N at 2.02 Å
N ×4 at 0.5000 0.5000 0.5000; neighbours 6 Ni at 2.02 Å
Volume 16.5 Å³ per formula unit, formation energy 0.557 eV/atom
Same arrangement of atoms: ThS, PuS, NaBr, SrO

NiN
Space group P1 (No. 1), 4 atoms in the conventional cell
Cell: a = 3.649 Å, b = 3.661 Å, c = 3.688 Å, α = 67.43 °, β = 85.56 °, γ = 89.39 °
Ni ×1 at 0.2497 0.1988 0.2433; neighbours 4 N at 1.88–2.11 Å
Ni ×1 at 0.7376 0.4571 0.6115; neighbours 4 N at 1.87–1.90 Å
N ×1 at 0.7576 0.3366 0.1582; neighbours 1 N at 1.34 Å, 4 Ni at 1.88–1.90 Å
N ×1 at 0.7551 0.0075 0.4870; neighbours 1 N at 1.34 Å, 4 Ni at 1.87–2.11 Å
Volume 22.7 Å³ per formula unit, formation energy 0.584 eV/atom

NiN
Space group P6_3mc (No. 186), 4 atoms in the conventional cell
Cell: a = 2.991 Å, c = 5.195 Å
Ni ×2 at 0.3333 0.6667 0.3706; neighbours 4 N at 1.86–1.90 Å
N ×2 at 0.3333 0.6667 0.0045; neighbours 4 Ni at 1.86–1.90 Å
Volume 20.1 Å³ per formula unit, formation energy 0.570 eV/atom
Same arrangement of atoms: BAs, CrH, AlAs, AuS